## Crystal structure (computed, ±0.03 eV per atom)

Li3In2P3O12
Space group R-3 (No. 148), 120 atoms in the conventional cell
Cell: a = 8.486 Å, c = 23.161 Å
Li ×18 at 0.6414 0.0199 0.2864; neighbours 4 O at 1.91–2.16 Å
In ×6 at 0.3333 0.6667 0.0125; neighbours 6 O at 2.12–2.14 Å
In ×6 at 0.6667 0.3333 0.1875; neighbours 6 O at 2.09–2.18 Å
P ×18 at 0.9632 0.6304 0.0824; neighbours 4 O at 1.49–1.57 Å
O ×18 at 0.6020 0.4945 0.2456; neighbours 1 P at 1.54 Å, 1 Li at 1.91 Å, 1 In at 2.18 Å
O ×18 at 0.2062 0.0051 0.1963; neighbours 1 P at 1.49 Å, 1 In at 2.09 Å
O ×18 at 0.4130 0.2356 0.0321; neighbours 1 P at 1.57 Å, 2 Li at 1.95–2.16 Å, 1 In at 2.14 Å
O ×18 at 0.2310 0.8042 0.2703; neighbours 1 P at 1.54 Å, 1 Li at 1.94 Å, 1 In at 2.12 Å
Volume 240.7 Å³ per formula unit, formation energy −49.85 eV per formula unit
Same arrangement of atoms: Li3V2P3O12, Li3Mo2P3O12, Li3Cr2P3O12, Li3W2P3O12